## Relaxed crystal structures (computed, ±0.07 eV per atom)

U2Au3Si3
Space group P4/mmm (No. 123), 8 atoms in the conventional cell
Cell: a = 2.660 Å, c = 21.627 Å
U ×2 at 0.5000 0.5000 0.7432; neighbours 8 U at 2.66–3.76 Å, 1 Si at 2.80 Å, 5 Au at 2.99–4.00 Å
Si ×2 at 0.5000 0.5000 0.3865; neighbours 1 Au at 2.45 Å, 4 Si at 2.66 Å, 1 U at 2.80 Å
Si ×1 at 0.5000 0.5000 0.0000; neighbours 2 Au at 2.57 Å, 4 Si at 2.66 Å
Au ×2 at 0.5000 0.5000 0.1187; neighbours 1 Si at 2.57 Å, 4 Au at 2.66 Å, 5 U at 2.99–4.00 Å
Au ×1 at 0.5000 0.5000 0.5000; neighbours 2 Si at 2.45 Å, 4 Au at 2.66 Å
Volume 153.1 Å³ per formula unit, formation energy 4.20 eV per formula unit

DyMn2O4
Space group C2/c (No. 15), 28 atoms in the conventional cell
Cell: a = 6.924 Å, b = 9.531 Å, c = 5.962 Å, β = 123.08 °
Dy ×4 at 0.0000 0.1123 0.2500; neighbours 8 O at 2.21–2.91 Å
Mn ×4 at 0.0000 0.5000 0.5000; neighbours 6 O at 2.14–2.29 Å
Mn ×4 at 0.7500 0.7500 0.0000; neighbours 6 O at 1.92–2.35 Å
O ×8 at 0.2277 0.0467 0.0593; neighbours 3 Mn at 1.99–2.29 Å, 2 Dy at 2.24–2.48 Å
O ×8 at 0.9613 0.2769 0.9672; neighbours 3 Mn at 1.92–2.35 Å, 2 Dy at 2.21–2.91 Å
Volume 82.4 Å³ per formula unit, formation energy -18.71 eV per formula unit

KCdN
Space group P-6m2 (No. 187), 3 atoms in the conventional cell
Cell: a = 5.012 Å, c = 3.959 Å
K ×1 at 0.0000 0.0000 0.0000; neighbours 3 N at 2.89 Å
Cd ×1 at 0.6667 0.3333 0.5000; neighbours 2 N at 1.98 Å
N ×1 at 0.6667 0.3333 0.0000; neighbours 2 Cd at 1.98 Å, 3 K at 2.89 Å
Volume 86.1 Å³ per formula unit, formation energy 1.62 eV per formula unit
Same arrangement of atoms: KPdN

K4Cd3P6O24
Space group P2_1/c (No. 14), 74 atoms in the conventional cell
Cell: a = 9.244 Å, b = 6.498 Å, c = 20.106 Å, β = 114.71 °
K ×4 at 0.6861 0.9133 0.6648; neighbours 8 O at 2.67–3.22 Å
K ×4 at 0.7481 0.0831 0.3007; neighbours 9 O at 2.73–3.29 Å
Cd ×2 at 0.0000 0.5000 0.5000; neighbours 6 O at 2.22–2.33 Å
Cd ×4 at 0.3763 0.6673 0.5152; neighbours 6 O at 2.13–2.46 Å
P ×4 at 0.0548 0.6163 0.3396; neighbours 4 O at 1.51–1.56 Å
P ×4 at 0.3796 0.4951 0.6501; neighbours 4 O at 1.49–1.67 Å
P ×4 at 0.2912 0.1693 0.5037; neighbours 4 O at 1.49–1.66 Å
O ×4 at 0.1247 0.2163 0.4917; neighbours 1 P at 1.49 Å, 1 Cd at 2.22 Å
O ×4 at 0.1024 0.6331 0.4209; neighbours 1 P at 1.51 Å, 2 Cd at 2.33–2.46 Å
O ×4 at 0.2408 0.6029 0.5865; neighbours 1 P at 1.55 Å, 2 Cd at 2.28–2.30 Å, 1 K at 3.02 Å
O ×4 at 0.3202 0.9716 0.4719; neighbours 1 P at 1.51 Å, 1 Cd at 2.13 Å, 1 K at 2.83 Å
O ×4 at 0.6243 0.6570 0.5180; neighbours 1 P at 1.54 Å, 2 Cd at 2.21–2.27 Å, 1 K at 3.22 Å
O ×4 at 0.5297 0.5424 0.6407; neighbours 1 P at 1.51 Å, 1 Cd at 2.46 Å, 2 K at 2.75–3.11 Å
O ×4 at 0.1699 0.7062 0.3106; neighbours 1 P at 1.53 Å, 2 K at 2.75 Å
O ×4 at 0.0370 0.3777 0.3321; neighbours 1 P at 1.56 Å, 2 K at 3.13–3.16 Å
O ×4 at 0.9088 0.7373 0.2900; neighbours 1 P at 1.52 Å, 2 K at 2.68–2.75 Å
O ×4 at 0.3424 0.2430 0.6400; neighbours 1 O at 1.46 Å, 1 P at 1.67 Å, 1 K at 2.73 Å
O ×4 at 0.3790 0.5290 0.7232; neighbours 1 P at 1.49 Å, 3 K at 2.67–3.19 Å
O ×4 at 0.3995 0.1319 0.5927; neighbours 1 O at 1.46 Å, 1 P at 1.66 Å, 2 K at 2.82–3.29 Å
Volume 548.6 Å³ per formula unit, formation energy -70.53 eV per formula unit